CuH20N2S2O14 polymorphs (computed, machine-learned potential, ±30 kJ/mol)

A) P2_1/c, 334.2 Å³ per formula unit, energy above the lowest 1.8 kJ/mol
   Cu: 6 O at 1.97–2.27 Å
   H: 0 to 1 N at 1.02 Å, 0 to 1 O at 0.97 Å
   S: 4 O at 1.46–1.49 Å
   N: 4 H at 1.02 Å
   O: 0 to 1 S at 1.46–1.49 Å, 0 to 2 H at 0.97 Å, 0 to 1 Cu at 1.97–2.27 Å

B) P2_1, 331.8 Å³ per formula unit, energy above the lowest 694.5 kJ/mol
   Cu: 6 O at 1.78–2.47 Å
   H: 0 to 1 N at 1.02 Å, 0 to 1 O at 0.97–1.02 Å, 0 to 1 H at 0.74 Å
   S: 4 O at 1.47–1.49 Å
   N: 4 H at 1.02 Å
   O: 0 to 1 S at 1.47–1.49 Å, 0 to 2 H at 0.97–1.02 Å, 0 to 1 Cu at 1.78–2.47 Å

C) P2_1/c, 340.9 Å³ per formula unit, energy above the lowest 0.0 kJ/mol
   Cu: 6 O at 1.96–2.30 Å
   H: 0 to 1 N at 1.03 Å, 0 to 1 O at 0.97 Å
   S: 4 O at 1.47–1.48 Å
   N: 4 H at 1.03 Å
   O: 0 to 1 S at 1.47–1.48 Å, 0 to 2 H at 0.97 Å, 0 to 1 Cu at 1.96–2.30 Å

---

CuH2CN2Cl polymorphs (±5 kJ/mol)

1) Pna2_1, 85.0 Å³ per formula unit, energy above the lowest 0.0 kJ/mol
   Cu: 1 N at 1.98–2.03 Å, 2 to 3 Cl at 2.26–2.49 Å
   H: 1 N at 1.01 Å
   C: 3 N at 1.32–1.35 Å
   N: 1 to 2 C at 1.32–1.35 Å, 0 to 1 Cu at 1.98–2.03 Å, 0 to 2 H at 1.01 Å
   Cl: 2 to 3 Cu at 2.26–2.49 Å
2) P1, 93.8 Å³ per formula unit, energy above the lowest 257.2 kJ/mol
   Cu: 1 C at 1.86 Å, 3 Cl at 2.33–2.54 Å
   H: 1 N at 1.02 Å
   C: 1 N at 1.16 Å, 1 Cu at 1.86 Å
   N: 0 to 1 C at 1.16 Å, 1 N at 1.34 Å, 0 to 2 H at 1.02 Å
   Cl: 3 Cu at 2.33–2.54 Å

---

CuH2O2 polymorphs (±0.8 kcal/mol)

A) Cmc2_1, 40.1 Å³ per formula unit, relative energy 0.0 kcal/mol; a = 2.939 Å, b = 10.503 Å, c = 5.198 Å
   Cu (0.000, 0.319, 0.235): 5 O at 1.95–2.28 Å
   H (0.500, 0.485, 0.410): 1 O at 0.98 Å
   H (0.500, 0.115, 0.233): 1 O at 0.96 Å
   O (0.500, 0.443, 0.243): 1 H at 0.98 Å, 2 Cu at 1.97 Å
   O (0.500, 0.201, 0.298): 1 H at 0.96 Å, 3 Cu at 1.95–2.28 Å
B) Cmc2_1, 41.5 Å³ per formula unit, relative energy 0.3 kcal/mol; a = 2.931 Å, b = 10.390 Å, c = 5.450 Å
   Cu (0.500, 0.176, 0.245): 5 O at 1.94–2.27 Å
   H (0.000, 0.017, 0.428): 1 O at 0.97 Å
   H (0.000, 0.378, 0.214): 1 O at 0.97 Å
   O (0.000, 0.050, 0.261): 1 H at 0.97 Å, 2 Cu at 1.97 Å
   O (0.000, 0.290, 0.156): 1 H at 0.97 Å, 3 Cu at 1.94–2.27 Å

---

CuH44C12N8Cl2O10 polymorphs (±12 kcal/mol)

a) P-1, 683.3 Å³ per formula unit, energy above the lowest 87.4 kcal/mol; a = 8.489 Å, b = 8.960 Å, c = 9.688 Å, α = 99.1 °, β = 90.3 °, γ = 109.8 °
   Cu: 6 O at 1.96–2.39 Å
   H: 0 to 1 O at 0.96–0.99 Å, 0 to 1 C at 1.08 Å, 0 to 1 N at 1.02 Å
   C: 1 to 2 H at 1.08 Å, 1 to 2 N at 1.27–1.48 Å, 0 to 1 C at 1.47–1.52 Å
   N: 2 to 3 C at 1.27–1.48 Å, 0 to 1 H at 1.02 Å
   O: 2 H at 0.96–0.99 Å, 0 to 1 Cu at 1.96–2.39 Å
b) P-1, 659.6 Å³ per formula unit, energy above the lowest 0.0 kcal/mol; a = 9.095 Å, b = 9.208 Å, c = 9.379 Å, α = 62.3 °, β = 71.6 °, γ = 79.6 °
   Cu: 6 O at 1.97–2.33 Å
   H: 0 to 1 O at 0.97–0.99 Å, 0 to 1 C at 1.09 Å
   C: 2 H at 1.09 Å, 2 N at 1.47 Å
   N: 3 C at 1.47 Å
   O: 2 H at 0.97–0.99 Å, 0 to 1 Cu at 1.97–2.33 Å